# Crystal structures (calculated, machine-learned potential, ±0.03 eV per atom)

Li3V3O5F3
Space group Cm (No. 8), 28 atoms in the conventional cell
Cell: a = 10.083 Å, b = 5.854 Å, c = 5.762 Å, β = 124.73 °
Li ×2 at 0.7529 0.0000 0.2665
Li ×2 at 0.3788 0.0000 0.1300
Li ×2 at 0.3744 0.0000 0.6209
V ×2 at 0.9948 0.0000 0.9898
V ×4 at 0.6316 0.2477 0.6198
O ×2 at 0.6157 0.0000 0.3953
O ×2 at 0.1199 0.0000 0.8519
O ×2 at 0.1247 0.0000 0.3746
O ×4 at 0.3634 0.2584 0.8651
F ×2 at 0.6187 0.0000 0.8605
F ×4 at 0.3900 0.2400 0.3954
Volume 139.7 Å³ per formula unit, formation energy -38.18 eV per formula unit

LiV6O7F5
Space group P2 (No. 3), 38 atoms in the conventional cell
Cell: a = 6.808 Å, b = 6.474 Å, c = 9.020 Å, β = 90.31 °
Li ×2 at 0.7603 0.7406 0.7407
V ×1 at 0.0000 0.9689 0.0000
V ×1 at 0.0000 0.5086 0.5000
V ×2 at 0.9586 0.4959 0.1720
V ×2 at 0.0052 0.0138 0.6728
V ×2 at 0.5188 0.4931 0.3291
V ×1 at 0.5000 0.4787 0.0000
V ×2 at 0.5212 0.0143 0.8270
V ×1 at 0.5000 0.0001 0.5000
O ×2 at 0.9927 0.7088 0.3350
O ×1 at 0.0000 0.6780 0.0000
O ×2 at 0.9879 0.3074 0.3361
O ×2 at 0.5124 0.8015 0.6681
O ×2 at 0.6851 0.5007 0.1626
O ×2 at 0.8116 0.9936 0.8320
O ×2 at 0.5019 0.2048 0.6591
O ×1 at 0.5000 0.1904 0.0000
F ×2 at 0.7905 0.9987 0.1626
F ×1 at 0.0000 0.2841 0.0000
F ×1 at 0.5000 0.7972 0.0000
F ×2 at 0.7053 0.4970 0.8318
F ×2 at 0.6975 0.5092 0.5071
F ×2 at 0.8047 0.0051 0.5020
Volume 198.8 Å³ per formula unit, formation energy -51.44 eV per formula unit

LiV2OF5
Space group P1 (No. 1), 27 atoms in the conventional cell
Cell: a = 5.388 Å, b = 7.455 Å, c = 8.635 Å, α = 113.04 °, β = 105.49 °, γ = 94.91 °
Li ×1 at 0.4153 0.2752 0.9935
Li ×1 at 0.8995 0.5365 0.6513
Li ×1 at 0.4349 0.7954 0.0093
V ×1 at 0.0048 0.9958 0.9904
V ×1 at 0.3547 0.3326 0.6574
V ×1 at 0.3240 0.8495 0.6704
V ×1 at 0.6583 0.1714 0.3444
V ×1 at 0.6442 0.6652 0.3242
V ×1 at 0.0207 0.5053 0.0136
O ×1 at 0.2487 0.9907 0.8764
O ×1 at 0.5809 0.3341 0.5373
O ×1 at 0.3724 0.6189 0.1207
F ×1 at 0.1060 0.3385 0.7993
F ×1 at 0.6265 0.3700 0.8816
F ×1 at 0.2892 0.0404 0.5761
F ×1 at 0.9496 0.6931 0.8998
F ×1 at 0.3711 0.6337 0.7573
F ×1 at 0.0340 0.3177 0.4810
F ×1 at 0.7041 0.9675 0.7993
F ×1 at 0.4244 0.6715 0.4686
F ×1 at 0.2873 0.0175 0.1962
F ×1 at 0.9443 0.7017 0.5413
F ×1 at 0.6169 0.3615 0.2342
F ×1 at 0.7468 0.9959 0.1239
F ×1 at 0.7109 0.9583 0.4116
F ×1 at 0.0639 0.2894 0.0860
F ×1 at 0.9087 0.6639 0.2113
Volume 100.1 Å³ per formula unit, formation energy -27.14 eV per formula unit